Average Na voltages between lowest structures, 0 K (calculated, ±0.14 V)

| composition without Na | step | Na per unit of it | voltage against Na metal (V) |
| --- | --- | --- | --- |
| MnO3 | Na2MnO3 to Na3MnO3 | 2 to 3 | 0.79 |
| MnO3 | Na3MnO3 to Na4MnO3 | 3 to 4 | 0.22 |
| MnO4 | Na2MnO4 to Na3MnO4 | 2 to 3 | 2.86 |
| MnO4 | Na3MnO4 to Na4MnO4 | 3 to 4 | 1.49 |
| MnO4 | Na4MnO4 to Na5MnO4 | 4 to 5 | 0.91 |
| MnO4 | Na5MnO4 to Na6MnO4 | 5 to 6 | 0.37 |
| MnPO4 | MnPO4 to Na2Mn3P3O12 | 0 to 0.67 | 3.79 |
| MnPO4 | Na2Mn3P3O12 to NaMnPO4 | 0.67 to 1 | 3.28 |
| MnP2O7 | MnP2O7 to NaMnP2O7 | 0 to 1 | 4.42 |
| MnP2O7 | NaMnP2O7 to Na2MnP2O7 | 1 to 2 | 3.60 |

---

Median bond lengths in relaxed crystals

| bond | neighbours | average length, median (Å) | average length, middle 80% (Å) | crystals | example |
| --- | --- | --- | --- | --- | --- |
| Mn–O | 3 | 1.97 | 1.78–2.14 | 19 | SrCa7Mn6Cr2O20 |
| Mn–O | 4 | 2.01 | 1.69–2.07 | 673 | Sr5Ca3Mn3Ti5O20 |
| Mn–O | 5 | 2.04 | 1.94–2.17 | 895 | BaMgPrMn2O5 |
| Mn–O | 6 | 1.99 | 1.89–2.20 | 4129 | Li7CoMn4O12 |
| Mn–O | 7 | 2.26 | 2.22–2.35 | 12 | MnH4N2O8 |
| Mn–O | 8 | 2.32 | 2.28–2.35 | 27 | Y2Mn3Si3O12 |

---

Relaxed crystal structures (±3 kJ/mol per atom)

Mn4P3O12
Space group Cc (No. 9), 76 atoms in the conventional cell
Cell: a = 12.226 Å, b = 12.450 Å, c = 6.422 Å, β = 115.68 °
Mn ×4 at 0.2793 0.3477 0.3614; neighbours 6 O at 1.84–2.13 Å
Mn ×4 at 0.7128 0.3521 0.1197; neighbours 6 O at 2.05–2.35 Å
Mn ×4 at 0.9735 0.5057 0.0388; neighbours 6 O at 2.14–2.44 Å
Mn ×4 at 0.0017 0.7497 0.2525; neighbours 6 O at 2.13–2.31 Å
P ×4 at 0.0010 0.2949 0.2428; neighbours 4 O at 1.52–1.57 Å
P ×4 at 0.7434 0.3826 0.6424; neighbours 4 O at 1.50–1.57 Å
P ×4 at 0.2560 0.3952 0.8567; neighbours 4 O at 1.53–1.55 Å
O ×4 at 0.3112 0.5069 0.8779; neighbours 1 P at 1.53 Å, 1 Mn at 1.84 Å
O ×4 at 0.0430 0.7706 0.9632; neighbours 1 P at 1.52 Å, 2 Mn at 2.13 Å
O ×4 at 0.0950 0.3718 0.2200; neighbours 1 P at 1.55 Å, 2 Mn at 2.05–2.20 Å
O ×4 at 0.2778 0.3277 0.6782; neighbours 1 P at 1.53 Å, 2 Mn at 2.06–2.35 Å
O ×4 at 0.9563 0.2206 0.0333; neighbours 1 P at 1.52 Å, 2 Mn at 2.13 Å
O ×4 at 0.3232 0.6619 0.5933; neighbours 1 P at 1.55 Å, 2 Mn at 2.02–2.25 Å
O ×4 at 0.1186 0.5985 0.2893; neighbours 1 P at 1.54 Å, 2 Mn at 2.14–2.31 Å
O ×4 at 0.8810 0.3936 0.6945; neighbours 1 P at 1.57 Å, 3 Mn at 2.20–2.44 Å
O ×4 at 0.9073 0.3807 0.2438; neighbours 1 P at 1.57 Å, 3 Mn at 2.19–2.39 Å
O ×4 at 0.6686 0.3362 0.4032; neighbours 1 P at 1.52 Å, 2 Mn at 2.12 Å
O ×4 at 0.7352 0.3017 0.8206; neighbours 1 P at 1.56 Å, 2 Mn at 1.92–2.15 Å
O ×4 at 0.7012 0.5112 0.1895; neighbours 1 P at 1.50 Å, 1 Mn at 2.05 Å
Volume 220.2 Å³ per formula unit, formation energy −4482 kJ/mol

---

Li4Co2MnO7
Space group P1 (No. 1), 28 atoms in the conventional cell
Cell: a = 4.952 Å, b = 7.420 Å, c = 7.420 Å, α = 119.86 °, β = 102.40 °, γ = 96.11 °
Li ×1 at 0.4989 0.8549 0.0760; neighbours 6 O at 1.96–2.12 Å
Li ×1 at 0.5023 0.9951 0.5032; neighbours 6 O at 2.07–2.13 Å
Li ×1 at 0.4845 0.1347 0.9113; neighbours 6 O at 1.97–2.18 Å
Li ×1 at 0.5075 0.2835 0.3612; neighbours 6 O at 1.99–2.11 Å
Li ×1 at 0.4936 0.4243 0.7848; neighbours 6 O at 1.95–2.12 Å
Li ×1 at 0.5135 0.5878 0.2234; neighbours 6 O at 1.97–2.22 Å
Li ×1 at 0.4985 0.7215 0.6393; neighbours 6 O at 2.03–2.13 Å
Li ×1 at 0.9995 0.8628 0.5691; neighbours 6 O at 1.97–2.07 Å
Mn ×1 at 0.9984 0.9949 0.9921; neighbours 6 O at 1.85–1.95 Å
Mn ×1 at 0.9995 0.4361 0.2913; neighbours 6 O at 1.84–1.98 Å
Co ×1 at 0.0007 0.1412 0.4304; neighbours 6 O at 1.88–1.96 Å
Co ×1 at 0.0009 0.2837 0.8556; neighbours 6 O at 1.89–1.96 Å
Co ×1 at 0.0005 0.5715 0.7142; neighbours 6 O at 1.91 Å
Co ×1 at 0.9997 0.7153 0.1453; neighbours 6 O at 1.89–1.94 Å
O ×1 at 0.7794 0.7192 0.8982; neighbours 1 Mn at 1.91 Å, 2 Co at 1.92–1.94 Å, 3 Li at 2.11–2.12 Å
O ×1 at 0.7732 0.8654 0.3169; neighbours 2 Co at 1.88 Å, 4 Li at 1.96–2.09 Å
O ×1 at 0.7695 0.0106 0.7694; neighbours 1 Mn at 1.86 Å, 1 Co at 1.93 Å, 4 Li at 1.97–2.07 Å
O ×1 at 0.7807 0.1489 0.1840; neighbours 1 Co at 1.95 Å, 2 Mn at 1.95 Å, 3 Li at 2.07–2.18 Å
O ×1 at 0.7851 0.2918 0.6163; neighbours 3 Co at 1.90–1.92 Å, 3 Li at 2.06–2.12 Å
O ×1 at 0.7798 0.4367 0.0473; neighbours 1 Mn at 1.90 Å, 2 Co at 1.92–1.96 Å, 3 Li at 2.07–2.14 Å
O ×1 at 0.7723 0.5591 0.4622; neighbours 1 Mn at 1.84 Å, 1 Co at 1.92 Å, 4 Li at 1.99–2.13 Å
O ×1 at 0.2190 0.9946 0.2433; neighbours 2 Co at 1.92 Å, 1 Mn at 1.95 Å, 3 Li at 2.07–2.13 Å
O ×1 at 0.2279 0.1529 0.6768; neighbours 2 Co at 1.89 Å, 4 Li at 1.95–2.11 Å
O ×1 at 0.2207 0.2748 0.0997; neighbours 2 Mn at 1.91–1.98 Å, 1 Co at 1.94 Å, 3 Li at 2.09–2.22 Å
O ×1 at 0.2225 0.4266 0.5285; neighbours 1 Mn at 1.90 Å, 2 Co at 1.92–1.96 Å, 3 Li at 2.09 Å
O ×1 at 0.2147 0.5633 0.9552; neighbours 3 Co at 1.91–1.93 Å, 3 Li at 2.08–2.12 Å
O ×1 at 0.2298 0.6958 0.3746; neighbours 1 Mn at 1.85 Å, 1 Co at 1.91 Å, 4 Li at 1.97–2.09 Å
O ×1 at 0.2277 0.8530 0.8306; neighbours 1 Mn at 1.85 Å, 1 Co at 1.91 Å, 4 Li at 2.01–2.12 Å
Volume 111.7 Å³ per formula unit, formation energy −2611 kJ/mol

---

Average Li voltages between lowest structures, 0 K (±0.15 V)

composition without Li  step                     Li per unit of it  voltage against Li metal (V)
MnP2O8                  Li2MnP2O8 to Li3MnP2O8   2 to 3             4.39
MnP2O8                  Li3MnP2O8 to Li4MnP2O8   3 to 4             3.87
MnP3O9                  MnP3O9 to LiMnP3O9       0 to 1             4.51
MnP4O12                 LiMnP4O12 to Li2MnP4O12  1 to 2             4.38
MnSbO4                  MnSbO4 to LiMnSbO4       0 to 1             2.93